## Crystal structures (computed, machine-learned potential, ±5 kJ/mol per atom)

### TlYSe2
Space group R-3m (No. 166), 12 atoms in the conventional cell
Cell: a = 4.125 Å, c = 22.941 Å
Y ×3 at 0.6667 0.3333 0.8333; neighbours 6 Se at 2.86 Å
Tl ×3 at 0.0000 0.0000 0.0000; neighbours 6 Se at 3.27 Å
Se ×6 at 0.0000 0.0000 0.7644; neighbours 3 Y at 2.86 Å, 3 Tl at 3.27 Å
Volume 112.7 Å³ per formula unit, formation energy -606 kJ/mol
Same arrangement of atoms: NaCoO2, CsCeS2, RbErS2, RbNdSe2

### LiNiH2
Space group P4/mmm (No. 123), 4 atoms in the conventional cell
Cell: a = 3.228 Å, c = 2.779 Å
Li ×1 at 0.5000 0.5000 0.0000; neighbours 8 H at 2.13 Å
Ni ×1 at 0.0000 0.0000 0.5000; neighbours 4 H at 1.61 Å
H ×2 at 0.0000 0.5000 0.5000; neighbours 2 Ni at 1.61 Å, 4 Li at 2.13 Å
Volume 28.9 Å³ per formula unit, formation energy -79 kJ/mol

### PrNi2Sn2
Space group I4/mmm (No. 139), 10 atoms in the conventional cell
Cell: a = 4.369 Å, c = 10.419 Å
Pr ×2 at 0.0000 0.0000 0.0000; neighbours 10 Sn at 3.39–3.80 Å, 8 Ni at 3.40 Å, 4 Pr at 4.37 Å
Ni ×4 at 0.5000 0.0000 0.2500; neighbours 4 Sn at 2.49 Å, 4 Ni at 3.09 Å, 4 Pr at 3.40 Å
Sn ×4 at 0.0000 0.0000 0.3649; neighbours 4 Ni at 2.49 Å, 1 Sn at 2.82 Å, 5 Pr at 3.39–3.80 Å
Volume 99.4 Å³ per formula unit, formation energy -296 kJ/mol
Same arrangement of atoms: TbFe2Si2, EuNi2Ge2, UCo2Si2, SmNi2P2

### Na8Y2Hf2Si5SO24
Space group P1 (No. 1), 126 atoms in the conventional cell
Cell: a = 9.184 Å, b = 9.193 Å, c = 22.189 Å, α = 90.58 °, β = 90.28 °, γ = 119.88 °
Na: neighbours 5 to 8 O at 2.26–3.01 Å
Y: neighbours 6 to 7 O at 2.11–2.83 Å
Hf: neighbours 6 O at 1.94–2.39 Å
Si: neighbours 4 O at 1.60–1.65 Å
S: neighbours 4 O at 1.46–1.48 Å
O: neighbours 0 to 1 Si at 1.60–1.65 Å, 1 to 4 Na at 2.26–3.01 Å, 0 to 2 Y at 2.11–2.83 Å, 0 to 1 Hf at 1.94–2.39 Å, 0 to 1 S at 1.46–1.48 Å
Volume 541.4 Å³ per formula unit, formation energy -12041 kJ/mol

### Li5PS4Cl2
Space group Amm2 (No. 38), 24 atoms in the conventional cell
Cell: a = 7.111 Å, b = 10.305 Å, c = 5.918 Å
Li ×8 at 0.7536 0.1923 0.1078; neighbours 2 Cl at 2.35–2.68 Å, 3 S at 2.50–2.68 Å
Li ×2 at 0.5000 0.5000 0.1228; neighbours 2 Cl at 2.29 Å, 2 S at 2.43 Å
P ×2 at 0.0000 0.0000 0.5653; neighbours 4 S at 2.05 Å
S ×4 at 0.0000 0.1607 0.7685; neighbours 1 P at 2.05 Å, 4 Li at 2.50–2.68 Å
S ×4 at 0.7661 0.0000 0.3639; neighbours 1 P at 2.05 Å, 3 Li at 2.43–2.50 Å
Cl ×4 at 0.5000 0.3227 0.3548; neighbours 5 Li at 2.29–2.68 Å
Volume 216.9 Å³ per formula unit, formation energy -1661 kJ/mol

### ErAgSn
Space group P6_3mc (No. 186), 6 atoms in the conventional cell
Cell: a = 4.634 Å, c = 7.272 Å
Er ×2 at 0.0000 0.0000 0.2479; neighbours 6 Ag at 3.01–3.50 Å, 6 Sn at 3.11–3.37 Å, 8 Er at 3.64–4.63 Å
Ag ×2 at 0.3333 0.6667 0.0583; neighbours 4 Sn at 2.76–2.97 Å, 6 Er at 3.01–3.50 Å
Sn ×2 at 0.3333 0.6667 0.4668; neighbours 4 Ag at 2.76–2.97 Å, 6 Er at 3.11–3.37 Å
Volume 67.6 Å³ per formula unit, formation energy -197 kJ/mol
Same arrangement of atoms: YCuPb, TbAuSn, EuCdSn, LaAuPb